## Relaxed crystal structure (computed, ±0.03 eV/atom)

SrCaFeSnO6
Space group F-43m (No. 216), 40 atoms in the conventional cell
Cell: a = 7.823 Å
Sr ×4 at 0.2500 0.7500 0.2500; neighbours 12 O at 2.77 Å
Ca ×4 at 0.2500 0.7500 0.7500; neighbours 12 O at 2.77 Å
Fe ×4 at 0.0000 0.5000 0.5000; neighbours 6 O at 1.90 Å
Sn ×4 at 0.5000 0.5000 0.5000; neighbours 6 O at 2.01 Å
O ×24 at 0.7570 0.5000 0.5000; neighbours 1 Fe at 1.90 Å, 1 Sn at 2.01 Å, 2 Sr at 2.77 Å, 2 Ca at 2.77 Å
Volume 119.7 Å³ per formula unit, formation energy -2.303 eV/atom


## Relaxed crystal structures (±6 kJ/mol per atom)

XeBC10F17
Space group P2_1/c (No. 14), 116 atoms in the conventional cell
Cell: a = 6.683 Å, b = 15.867 Å, c = 14.595 Å, β = 99.79 °
B ×4 at 0.7912 0.2989 0.3973; neighbours 4 C at 1.63 Å
C ×4 at 0.6041 0.0335 0.2476; neighbours 1 F at 1.32 Å, 2 C at 1.38 Å
C ×4 at 0.6720 0.9732 0.3145; neighbours 1 F at 1.32 Å, 2 C at 1.39 Å
C ×4 at 0.6355 0.4892 0.1206; neighbours 1 F at 1.32 Å, 2 C at 1.38 Å
C ×4 at 0.8946 0.2271 0.4699; neighbours 3 F at 1.34–1.38 Å, 1 B at 1.63 Å
C ×4 at 0.8505 0.2832 0.2951; neighbours 3 F at 1.35–1.36 Å, 1 B at 1.63 Å
C ×4 at 0.4487 0.4510 0.1208; neighbours 1 F at 1.32 Å, 2 C at 1.39 Å
C ×4 at 0.2954 0.0497 0.3133; neighbours 1 F at 1.32 Å, 2 C at 1.38 Å
C ×4 at 0.5456 0.2944 0.3890; neighbours 3 F at 1.35 Å, 1 B at 1.63 Å
C ×4 at 0.8710 0.3914 0.4354; neighbours 3 F at 1.35 Å, 1 B at 1.63 Å
C ×4 at 0.4178 0.0710 0.2493; neighbours 2 C at 1.38 Å, 1 Xe at 2.07 Å
Xe ×4 at 0.3055 0.1578 0.1473; neighbours 1 C at 2.07 Å
F ×4 at 0.6135 0.8915 0.4408; neighbours 1 C at 1.32 Å
F ×4 at 0.7462 0.2179 0.2486; neighbours 1 C at 1.36 Å
F ×4 at 0.4765 0.3308 0.4614; neighbours 1 C at 1.35 Å
F ×4 at 0.4723 0.2145 0.3846; neighbours 1 C at 1.36 Å
F ×4 at 0.7120 0.0524 0.1829; neighbours 1 C at 1.32 Å
F ×4 at 0.7528 0.4555 0.3949; neighbours 1 C at 1.36 Å
F ×4 at 0.9394 0.9093 0.0785; neighbours 1 C at 1.35 Å
F ×4 at 0.9012 0.7403 0.0009; neighbours 1 C at 1.38 Å
F ×4 at 0.8097 0.3504 0.2381; neighbours 1 C at 1.35 Å
F ×4 at 0.8811 0.1487 0.4344; neighbours 1 C at 1.34 Å
F ×4 at 0.8747 0.0992 0.0279; neighbours 1 C at 1.36 Å
F ×4 at 0.7481 0.4669 0.0586; neighbours 1 C at 1.32 Å
F ×4 at 0.4457 0.3332 0.3119; neighbours 1 C at 1.35 Å
F ×4 at 0.8153 0.2765 0.0488; neighbours 1 C at 1.35 Å
F ×4 at 0.8833 0.5854 0.1891; neighbours 1 C at 1.32 Å
F ×4 at 0.9521 0.7651 0.2035; neighbours 1 C at 1.35 Å
F ×4 at 0.8476 0.9351 0.3149; neighbours 1 C at 1.32 Å
Volume 381.3 Å³ per formula unit, formation energy -3304 kJ/mol

U2Ir3Al9
Space group Cmcm (No. 63), 56 atoms in the conventional cell
Cell: a = 13.011 Å, b = 7.582 Å, c = 9.367 Å
U ×8 at 0.6625 0.1666 0.7500; neighbours 11 Al at 3.03–3.15 Å, 6 Ir at 3.40–3.45 Å, 3 U at 4.23–4.42 Å
Al ×4 at 0.5000 0.8705 0.7500; neighbours 2 Ir at 2.54 Å, 6 Al at 2.74 Å, 2 U at 3.08 Å
Al ×16 at 0.3332 0.8312 0.9262; neighbours 3 Ir at 2.55–2.61 Å, 5 Al at 2.74–2.91 Å, 3 U at 3.03 Å
Al ×8 at 0.5000 0.6661 0.4474; neighbours 3 Ir at 2.58–2.61 Å, 5 Al at 2.70–2.84 Å, 2 U at 3.08 Å
Al ×8 at 0.3959 0.5549 0.7500; neighbours 2 Ir at 2.54 Å, 6 Al at 2.71–2.84 Å, 2 U at 3.04–3.15 Å
Ir ×8 at 0.6719 0.5000 0.0000; neighbours 8 Al at 2.54–2.61 Å, 4 U at 3.42–3.45 Å
Ir ×4 at 0.0000 0.5000 0.0000; neighbours 8 Al at 2.54–2.61 Å, 4 U at 3.40 Å
Volume 231.0 Å³ per formula unit, formation energy -989 kJ/mol

Mg6CeCu
Space group Amm2 (No. 38), 16 atoms in the conventional cell
Cell: a = 4.846 Å, b = 6.198 Å, c = 12.349 Å
Ce ×2 at 0.5000 0.0000 0.7011; neighbours 14 Mg at 3.18–4.13 Å, 2 Cu at 3.19 Å, 2 Ce at 4.85 Å
Mg ×4 at 0.0000 0.2469 0.5607; neighbours 1 Cu at 2.84 Å, 7 Mg at 2.93–3.38 Å, 2 Ce at 3.35 Å
Mg ×2 at 0.0000 0.5000 0.8033; neighbours 8 Mg at 3.12–3.38 Å, 2 Cu at 3.20 Å, 4 Ce at 4.13 Å
Mg ×4 at 0.5000 0.7482 0.9276; neighbours 7 Mg at 2.93–3.25 Å, 2 Cu at 2.97 Å, 2 Ce at 3.20–3.71 Å
Mg ×2 at 0.5000 0.5000 0.6439; neighbours 8 Mg at 3.06–3.12 Å, 2 Ce at 3.18 Å
Cu ×2 at 0.0000 0.0000 0.8691; neighbours 8 Mg at 2.84–3.20 Å, 2 Ce at 3.19 Å
Volume 185.5 Å³ per formula unit, formation energy 28 kJ/mol

BaSrI4
Space group Pbcn (No. 60), 24 atoms in the conventional cell
Cell: a = 8.158 Å, b = 13.955 Å, c = 9.621 Å
Ba ×4 at 0.5000 0.6819 0.7500; neighbours 6 I at 3.39–3.64 Å
Sr ×4 at 0.5000 0.0000 0.0000; neighbours 6 I at 3.22–3.30 Å
I ×8 at 0.6223 0.7776 0.0564; neighbours 1 Sr at 3.30 Å, 2 Ba at 3.39–3.64 Å
I ×8 at 0.7374 0.5255 0.2524; neighbours 2 Sr at 3.22–3.26 Å, 1 Ba at 3.48 Å
Volume 273.8 Å³ per formula unit, formation energy -1109 kJ/mol